# Relaxed crystal structure (computed, from a machine-learned potential, ±0.03 eV/atom)

Sr2Cu3Pb2CePrO10
Space group P1 (No. 1), 19 atoms in the conventional cell
Cell: a = 3.820 Å, b = 3.847 Å, c = 18.613 Å, α = 84.68 °, β = 84.25 °, γ = 89.99 °
Sr ×1 at 0.8779 0.8667 0.2370; neighbours 9 O at 2.59–2.76 Å
Sr ×1 at 0.1218 0.1330 0.7636; neighbours 9 O at 2.54–2.78 Å
Ce ×1 at 0.2158 0.2184 0.5704; neighbours 8 O at 2.25–2.48 Å
Pr ×1 at 0.7851 0.7828 0.4277; neighbours 8 O at 2.39–2.48 Å
Cu ×1 at 0.3313 0.3255 0.3326; neighbours 5 O at 1.92–2.26 Å
Cu ×1 at 0.6693 0.6751 0.6663; neighbours 5 O at 1.92–2.25 Å
Cu ×1 at 0.0003 0.0002 0.9993; neighbours 2 O at 1.86 Å
Pb ×1 at 0.4480 0.4607 0.0950; neighbours 5 O at 2.12–3.03 Å
Pb ×1 at 0.5522 0.5390 0.9044; neighbours 5 O at 2.14–3.03 Å
O ×1 at 0.8263 0.3211 0.3429; neighbours 2 Cu at 1.92 Å, 2 Pr at 2.48 Å, 2 Sr at 2.74 Å
O ×1 at 0.6745 0.1799 0.6555; neighbours 2 Cu at 1.93 Å, 2 Ce at 2.47 Å, 2 Sr at 2.76 Å
O ×1 at 0.1747 0.6798 0.6551; neighbours 2 Cu at 1.92 Å, 2 Ce at 2.48 Å, 2 Sr at 2.77 Å
O ×1 at 0.3267 0.8212 0.3421; neighbours 2 Cu at 1.93 Å, 2 Pr at 2.48 Å, 2 Sr at 2.72 Å
O ×1 at 0.7473 0.2478 0.5056; neighbours 2 Ce at 2.25 Å, 2 Pr at 2.40 Å
O ×1 at 0.2471 0.7476 0.5058; neighbours 2 Ce at 2.26 Å, 2 Pr at 2.39 Å
O ×1 at 0.3912 0.3793 0.2099; neighbours 1 Pb at 2.12 Å, 1 Cu at 2.26 Å, 4 Sr at 2.76 Å
O ×1 at 0.6096 0.6216 0.7884; neighbours 1 Pb at 2.14 Å, 1 Cu at 2.25 Å, 4 Sr at 2.75 Å
O ×1 at 0.9454 0.8490 0.0976; neighbours 1 Cu at 1.86 Å, 4 Pb at 2.42–3.03 Å, 1 Sr at 2.59 Å
O ×1 at 0.0554 0.1514 0.9006; neighbours 1 Cu at 1.87 Å, 4 Pb at 2.42–3.03 Å, 1 Sr at 2.54 Å
Volume 271.0 Å³ per formula unit, formation energy −2.225 eV/atom